Relaxed crystal structures (calculated, machine-learned potential, ±5 kJ/mol per atom)

### SmMn3
Space group P6_3/mmc (No. 194), 8 atoms in the conventional cell
Cell: a = 6.133 Å, c = 4.717 Å
Sm ×2 at 0.3333 0.6667 0.7500; neighbours 12 Mn at 3.06 Å, 8 Sm at 4.25–4.72 Å
Mn ×6 at 0.1501 0.3001 0.2500; neighbours 8 Mn at 2.76–3.37 Å, 4 Sm at 3.06 Å
Volume 76.8 Å³ per formula unit, formation energy 48 kJ/mol
Same arrangement of atoms: NpCo3, HfCo3, TbAg3

### SmMn2
Space group P6_3/mmc (No. 194), 12 atoms in the conventional cell
Cell: a = 5.505 Å, c = 8.950 Å
Sm ×4 at 0.6667 0.3333 0.9376; neighbours 12 Mn at 3.22 Å, 4 Sm at 3.36 Å
Mn ×2 at 0.0000 0.0000 0.0000; neighbours 6 Mn at 2.74 Å, 6 Sm at 3.23 Å
Mn ×6 at 0.1656 0.3312 0.7500; neighbours 6 Mn at 2.74–2.77 Å, 6 Sm at 3.22 Å
Volume 58.7 Å³ per formula unit, formation energy 3 kJ/mol
Same arrangement of atoms: Li2Ca, MgZn2, ErRu2, NbCo2

### Sm3Mn4Sn4
Space group Immm (No. 71), 22 atoms in the conventional cell
Cell: a = 4.525 Å, b = 7.412 Å, c = 14.903 Å
Sm ×2 at 0.0000 0.5000 0.0000; neighbours 6 Sn at 3.18–3.24 Å, 8 Mn at 3.72 Å, 6 Sm at 4.15–4.52 Å
Sm ×4 at 0.5000 0.5000 0.3741; neighbours 8 Sn at 3.25–3.95 Å, 6 Mn at 3.30 Å, 5 Sm at 3.75–4.52 Å
Mn ×8 at 0.5000 0.3105 0.1741; neighbours 4 Sn at 2.73–2.81 Å, 3 Mn at 2.81–3.32 Å, 5 Sm at 3.30–3.72 Å
Sn ×4 at 0.5000 0.0000 0.2825; neighbours 6 Mn at 2.74–2.81 Å, 5 Sm at 3.24–3.95 Å
Sn ×4 at 0.5000 0.8024 0.0000; neighbours 2 Mn at 2.73 Å, 1 Sn at 2.93 Å, 6 Sm at 3.18–3.28 Å
Volume 249.9 Å³ per formula unit, formation energy -573 kJ/mol

### SmMn6Sn6
Space group P6/mmm (No. 191), 13 atoms in the conventional cell
Cell: a = 5.510 Å, c = 8.998 Å
Sm ×1 at 0.0000 0.0000 0.0000; neighbours 8 Sn at 3.04–3.18 Å, 12 Mn at 3.55 Å
Mn ×6 at 0.5000 0.5000 0.7519; neighbours 6 Sn at 2.74–2.87 Å, 4 Mn at 2.75 Å, 2 Sm at 3.55 Å
Sn ×2 at 0.6667 0.3333 0.0000; neighbours 6 Mn at 2.74 Å, 3 Sn at 3.18 Å, 3 Sm at 3.18 Å
Sn ×2 at 0.6667 0.3333 0.5000; neighbours 6 Mn at 2.77 Å, 3 Sn at 3.18 Å
Sn ×2 at 0.0000 0.0000 0.6619; neighbours 6 Mn at 2.87 Å, 1 Sn at 2.91 Å, 1 Sm at 3.04 Å
Volume 236.6 Å³ per formula unit, formation energy -309 kJ/mol
Same arrangement of atoms: YMn6Sn6, YV6Sn6, HoMn6Sn6, TbMn6Sn6

### MnSn
Space group Pm-3m (No. 221), 2 atoms in the conventional cell
Cell: a = 3.413 Å
Mn ×1 at 0.0000 0.0000 0.0000; neighbours 8 Sn at 2.96 Å, 6 Mn at 3.41 Å
Sn ×1 at 0.5000 0.5000 0.5000; neighbours 8 Mn at 2.96 Å, 6 Sn at 3.41 Å
Volume 39.7 Å³ per formula unit, formation energy 29 kJ/mol
Same arrangement of atoms: ErIr, TiCu, HoAg, TiRe

### MnSn
Space group F-43m (No. 216), 8 atoms in the conventional cell
Cell: a = 6.198 Å
Mn ×4 at 0.7500 0.7500 0.2500; neighbours 4 Sn at 2.68 Å
Sn ×4 at 0.0000 0.0000 0.0000; neighbours 4 Mn at 2.68 Å
Volume 59.5 Å³ per formula unit, formation energy 141 kJ/mol
Same arrangement of atoms: InSb, VN, InN, BeTe

### Mn3Sn2
Space group Pnma (No. 62), 20 atoms in the conventional cell
Cell: a = 7.560 Å, b = 5.536 Å, c = 8.555 Å
Mn ×8 at 0.2679 0.5054 0.3700; neighbours 5 Mn at 2.71–2.84 Å, 6 Sn at 2.73–3.04 Å
Mn ×4 at 0.5923 0.7500 0.3775; neighbours 5 Sn at 2.66–2.77 Å, 8 Mn at 2.79–3.74 Å
Sn ×4 at 0.0991 0.2500 0.1408; neighbours 9 Mn at 2.68–2.88 Å
Sn ×4 at 0.9427 0.7500 0.4084; neighbours 8 Mn at 2.66–3.04 Å, 2 Sn at 3.30 Å
Volume 89.5 Å³ per formula unit, formation energy -28 kJ/mol

### MnSn3
Space group P6_3/mmc (No. 194), 8 atoms in the conventional cell
Cell: a = 6.376 Å, c = 5.397 Å
Mn ×2 at 0.3333 0.6667 0.7500; neighbours 12 Sn at 3.19–3.24 Å
Sn ×6 at 0.1705 0.3411 0.2500; neighbours 8 Sn at 3.11–3.29 Å, 4 Mn at 3.19–3.24 Å
Volume 95.0 Å³ per formula unit, formation energy 62 kJ/mol
Same arrangement of atoms: CrIn3, Mg3Tl, Nd3Er, HoEr3